# Crystal structures of NaPu (computed, ±7 meV/atom)

1) R-3, 64.4 Å³ per formula unit, relative energy 362 meV/atom; a = 12.521 Å, c = 8.540 Å
   Na (0.845, 0.399, 0.990): 5 Na at 3.32–3.41 Å, 6 Pu at 3.37–3.86 Å
   Pu (0.938, 0.713, 0.021): 5 Pu at 3.29–3.51 Å, 6 Na at 3.37–3.86 Å

2) C2/m, 59.6 Å³ per formula unit, relative energy 0 meV/atom; a = 4.644 Å, b = 4.667 Å, c = 16.489 Å, β = 90.1 °
   Na (0.997, 0.500, 0.184): 8 Na at 3.29–3.83 Å, 4 Pu at 3.75 Å
   Na (0.500, 0.500, 0.000): 12 Na at 3.29–3.83 Å
   Pu (0.500, 0.000, 0.500): 16 Pu at 3.24–4.67 Å
   Pu (0.500, 0.500, 0.638): 13 Pu at 3.24–4.67 Å, 4 Na at 3.75 Å